Crystal structure (computed, from a machine-learned potential, ±0.03 eV per atom)

### MgFe10O9F11
Space group P1 (No. 1), 31 atoms in the conventional cell
Cell: a = 4.752 Å, b = 4.830 Å, c = 15.113 Å, α = 90.29 °, β = 90.36 °, γ = 95.25 °
Mg ×1 at 0.0178 0.5246 0.2036; neighbours 4 F at 1.89–2.05 Å, 2 O at 1.93–2.01 Å
Fe ×1 at 0.9888 0.9917 0.9933; neighbours 2 O at 1.92 Å, 4 F at 2.10–2.32 Å
Fe ×1 at 0.9913 0.9951 0.7992; neighbours 2 O at 1.91 Å, 4 F at 2.00–2.04 Å
Fe ×1 at 0.9816 0.9852 0.5978; neighbours 2 O at 1.90–1.93 Å, 4 F at 2.01–2.04 Å
Fe ×1 at 0.0059 0.0326 0.3975; neighbours 2 O at 1.92–2.09 Å, 4 F at 2.00–2.26 Å
Fe ×1 at 0.0340 0.0354 0.2027; neighbours 2 O at 1.95–1.99 Å, 4 F at 2.03–2.10 Å
Fe ×1 at 0.4926 0.4970 0.8919; neighbours 4 O at 1.94–2.03 Å, 2 F at 2.10 Å
Fe ×1 at 0.4688 0.4818 0.5129; neighbours 3 O at 1.86–1.92 Å, 3 F at 2.12–2.35 Å
Fe ×1 at 0.4897 0.4920 0.7018; neighbours 4 O at 1.94–2.01 Å, 2 F at 2.18 Å
Fe ×1 at 0.5229 0.4362 0.3091; neighbours 3 O at 1.83–1.95 Å, 3 F at 2.01–2.34 Å
Fe ×1 at 0.4899 0.4795 0.0798; neighbours 3 O at 1.82–2.00 Å, 3 F at 2.06–2.37 Å
O ×1 at 0.8469 0.2545 0.2933; neighbours 3 Fe at 1.86–2.09 Å, 1 Mg at 2.01 Å
O ×1 at 0.2997 0.2793 0.9923; neighbours 3 Fe at 1.82–2.03 Å
O ×1 at 0.2882 0.2899 0.7966; neighbours 3 Fe at 1.91–1.95 Å
O ×1 at 0.2799 0.2835 0.6035; neighbours 3 Fe at 1.86–2.00 Å
O ×1 at 0.3310 0.2983 0.4061; neighbours 3 Fe at 1.83–1.92 Å
O ×1 at 0.3495 0.3224 0.1955; neighbours 1 Mg at 1.93 Å, 3 Fe at 1.95–2.00 Å
O ×1 at 0.6812 0.7039 0.9968; neighbours 3 Fe at 1.85–2.03 Å
O ×1 at 0.6924 0.6978 0.7966; neighbours 3 Fe at 1.93–1.94 Å
O ×1 at 0.6844 0.6936 0.5998; neighbours 3 Fe at 1.90–2.01 Å
F ×1 at 0.7918 0.2003 0.8915; neighbours 3 Fe at 2.00–2.11 Å
F ×1 at 0.7941 0.1813 0.6981; neighbours 3 Fe at 2.04–2.18 Å
F ×1 at 0.7936 0.1992 0.5044; neighbours 3 Fe at 2.01–2.16 Å
F ×1 at 0.8367 0.2670 0.1066; neighbours 1 Mg at 2.05 Å, 3 Fe at 2.06–2.32 Å
F ×1 at 0.6956 0.7229 0.3950; neighbours 3 Fe at 2.00–2.35 Å
F ×1 at 0.7042 0.7385 0.1997; neighbours 1 Mg at 1.89 Å, 3 Fe at 2.03–2.37 Å
F ×1 at 0.1894 0.7866 0.8914; neighbours 3 Fe at 2.00–2.11 Å
F ×1 at 0.1811 0.7900 0.5016; neighbours 3 Fe at 2.02–2.17 Å
F ×1 at 0.1779 0.7996 0.6978; neighbours 3 Fe at 2.03–2.19 Å
F ×1 at 0.1834 0.7675 0.1078; neighbours 1 Mg at 1.99 Å, 3 Fe at 2.10–2.28 Å
F ×1 at 0.2019 0.7731 0.2942; neighbours 1 Mg at 1.96 Å, 3 Fe at 2.08–2.34 Å
Volume 345.4 Å³ per formula unit, formation energy -64.87 eV per formula unit